# Crystal structures (calculated, machine-learned potential, ±1.2 kcal/mol per atom)

Y2RhPd
Space group Fm-3m (No. 225), 16 atoms in the conventional cell
Cell: a = 6.869 Å
Y ×8 at 0.7500 0.7500 0.7500; neighbours 4 Rh at 2.97 Å, 4 Pd at 2.97 Å, 6 Y at 3.43 Å
Pd ×4 at 0.5000 0.0000 0.5000; neighbours 8 Y at 2.97 Å, 6 Rh at 3.43 Å
Rh ×4 at 0.0000 0.5000 0.0000; neighbours 8 Y at 2.97 Å, 6 Pd at 3.43 Å
Volume 81.0 Å³ per formula unit, formation energy -81 kcal/mol

---

Y2RhPd
Space group P4/mmm (No. 123), 4 atoms in the conventional cell
Cell: a = 4.875 Å, c = 3.407 Å
Y ×2 at 0.5000 0.0000 0.5000; neighbours 4 Rh at 2.97 Å, 4 Pd at 2.97 Å, 6 Y at 3.41–3.45 Å
Pd ×1 at 0.0000 0.0000 0.0000; neighbours 8 Y at 2.97 Å, 2 Pd at 3.41 Å, 4 Rh at 3.45 Å
Rh ×1 at 0.5000 0.5000 0.0000; neighbours 8 Y at 2.97 Å, 2 Rh at 3.41 Å, 4 Pd at 3.45 Å
Volume 81.0 Å³ per formula unit, formation energy -80 kcal/mol

---

RhPdZn2
Space group Fm-3m (No. 225), 16 atoms in the conventional cell
Cell: a = 5.997 Å
Zn ×8 at 0.2500 0.2500 0.2500; neighbours 4 Rh at 2.60 Å, 4 Pd at 2.60 Å, 6 Zn at 3.00 Å
Pd ×4 at 0.5000 0.5000 0.5000; neighbours 8 Zn at 2.60 Å, 6 Rh at 3.00 Å
Rh ×4 at 0.5000 0.5000 0.0000; neighbours 8 Zn at 2.60 Å, 6 Pd at 3.00 Å
Volume 53.9 Å³ per formula unit, formation energy -54 kcal/mol

---

Sm2RuPd
Space group Fm-3m (No. 225), 16 atoms in the conventional cell
Cell: a = 6.933 Å
Sm ×8 at 0.2500 0.2500 0.2500; neighbours 4 Ru at 3.00 Å, 4 Pd at 3.00 Å, 18 Sm at 3.47–4.90 Å
Pd ×4 at 0.5000 0.0000 0.0000; neighbours 8 Sm at 3.00 Å, 6 Ru at 3.47 Å
Ru ×4 at 0.5000 0.5000 0.0000; neighbours 8 Sm at 3.00 Å, 6 Pd at 3.47 Å
Volume 83.3 Å³ per formula unit, formation energy -49 kcal/mol

---

Tb2RuPd
Space group Fm-3m (No. 225), 16 atoms in the conventional cell
Cell: a = 6.856 Å
Tb ×8 at 0.7500 0.2500 0.2500; neighbours 4 Pd at 2.97 Å, 4 Ru at 2.97 Å, 18 Tb at 3.43–4.85 Å
Pd ×4 at 0.0000 0.0000 0.0000; neighbours 8 Tb at 2.97 Å, 6 Ru at 3.43 Å
Ru ×4 at 0.0000 0.5000 0.0000; neighbours 8 Tb at 2.97 Å, 6 Pd at 3.43 Å
Volume 80.6 Å³ per formula unit, formation energy -56 kcal/mol

---

Tm2RuPd
Space group Fm-3m (No. 225), 16 atoms in the conventional cell
Cell: a = 6.737 Å
Tm ×8 at 0.7500 0.7500 0.2500; neighbours 4 Ru at 2.92 Å, 4 Pd at 2.92 Å, 6 Tm at 3.37 Å
Pd ×4 at 0.5000 0.5000 0.5000; neighbours 8 Tm at 2.92 Å, 6 Ru at 3.37 Å
Ru ×4 at 0.0000 0.0000 0.0000; neighbours 8 Tm at 2.92 Å, 6 Pd at 3.37 Å
Volume 76.4 Å³ per formula unit, formation energy -65 kcal/mol

---

PdS2
Space group Pbca (No. 61), 12 atoms in the conventional cell
Cell: a = 5.430 Å, b = 5.516 Å, c = 7.614 Å
Pd ×4 at 0.0000 0.0000 0.0000; neighbours 4 S at 2.31 Å
S ×8 at 0.1046 0.1100 0.5831; neighbours 1 S at 2.09 Å, 2 Pd at 2.31 Å
Volume 57.0 Å³ per formula unit, formation energy -23 kcal/mol

---

Pd6SbS
Space group P1 (No. 1), 8 atoms in the conventional cell
Cell: a = 4.658 Å, b = 4.677 Å, c = 7.009 Å, α = 70.93 °, β = 74.18 °, γ = 60.14 °
Sb ×1 at 0.5011 0.5150 0.5004; neighbours 14 Pd at 2.58–3.38 Å
Pd ×1 at 0.4644 0.7483 0.1138; neighbours 2 S at 2.36–2.53 Å, 1 Sb at 2.59 Å
Pd ×1 at 0.2453 0.0611 0.6761; neighbours 1 S at 2.45 Å, 3 Sb at 2.73–3.37 Å
Pd ×1 at 0.7544 0.9862 0.3233; neighbours 1 S at 2.45 Å, 3 Sb at 2.71–3.38 Å
Pd ×1 at 0.5350 0.3238 0.8871; neighbours 2 S at 2.37–2.54 Å, 1 Sb at 2.58 Å
Pd ×1 at 0.1017 0.3396 0.2800; neighbours 1 S at 2.36 Å, 3 Sb at 2.66–3.35 Å
Pd ×1 at 0.8982 0.7157 0.7196; neighbours 1 S at 2.36 Å, 3 Sb at 2.66–3.30 Å
S ×1 at 0.9997 0.8102 0.9997; neighbours 8 Pd at 2.36–2.54 Å
Volume 124.0 Å³ per formula unit, formation energy -53 kcal/mol

# Crystal structure (±0.05 eV per atom)

Pd3Sb
Space group P6_3/mmc (No. 194), 8 atoms in the conventional cell
Cell: a = 5.630 Å, c = 4.573 Å
Sb ×2 at 0.6667 0.3333 0.2500; neighbours 12 Pd at 2.80 Å
Pd ×6 at 0.3347 0.1674 0.7500; neighbours 4 Sb at 2.80 Å, 8 Pd at 2.80–2.83 Å
Volume 62.8 Å³ per formula unit, formation energy -1.81 eV per formula unit
Same arrangement of atoms: Co3Pt, Rb3Ac, Pr3Y, TmLu3